# Solid-state reactions, energies at 0 K (calculated, from a machine-learned potential)

MnSe + CdSe → CdMnSe2
Formation energies (kcal/mol): MnSe −44.2; CdSe −34.7; CdMnSe2 −78.5.
ΔE = 1×(−78.5) − 1×(−44.2) − 1×(−34.7) ≈ 0 ± 3 kcal/mol

BN + PrN → PrBN2
Formation energies (kcal/mol): BN −62; PrN −71; PrBN2 −136.
ΔE = 1×(−136) − 1×(−62) − 1×(−71) = −3 ± 3 kcal/mol

2 Sb2O3 + Re2O7 → Re2Sb4O13
Formation energies (kcal/mol): Sb2O3 −171; Re2O7 −308; Re2Sb4O13 −669.
ΔE = 1×(−669) − 2×(−171) − 1×(−308) = −19 ± 7 kcal/mol

Li2O + 3 Ta2O5 → 2 LiTa3O8
Formation energies (kcal/mol): Li2O −144; Ta2O5 −495; LiTa3O8 −838.
ΔE = 2×(−838) − 1×(−144) − 3×(−495) = −47 ± 9 kcal/mol